Crystal structures of MgRh4Mo2O12 (calculated, ±7 meV/atom)

a) P2, 200.4 Å³ per formula unit, energy above the lowest 0 meV/atom
   Mg: 6 O at 1.90–2.32 Å
   Mo: 6 O at 1.89–2.05 Å
   Rh: 6 O at 2.01–2.09 Å
   O: 1 Mo at 1.89–2.05 Å, 2 Rh at 2.01–2.09 Å, 0 to 1 Mg at 1.90–2.32 Å
b) Amm2, 206.7 Å³ per formula unit, energy above the lowest 167 meV/atom
   Mg: 4 O at 1.84–2.00 Å
   Mo: 6 O at 1.83–2.60 Å
   Rh: 6 O at 1.96–2.24 Å
   O: 1 Mo at 1.83–2.60 Å, 2 Rh at 1.96–2.24 Å, 0 to 1 Mg at 1.84–2.00 Å
c) P-4, 201.5 Å³ per formula unit, energy above the lowest 2 meV/atom
   Mg: 4 O at 1.90 Å
   Mo: 6 O at 1.90–2.05 Å
   Rh: 6 O at 2.01–2.06 Å
   O: 1 Mo at 1.90–2.05 Å, 2 Rh at 2.01–2.06 Å, 0 to 1 Mg at 1.90 Å